Relaxed crystal structures (calculated, ±0.07 eV/atom)

KVHSe2O7
Space group P2_1 (No. 4), 24 atoms in the conventional cell
Cell: a = 4.047 Å, b = 10.406 Å, c = 7.812 Å, β = 95.71 °
K ×2 at 0.8932 0.2524 0.9448; neighbours 8 O at 2.69–3.00 Å
V ×2 at 0.9462 0.7483 0.5599; neighbours 6 O at 1.62–2.43 Å
H ×2 at 0.4808 0.0101 0.9753; neighbours 1 O at 1.03 Å
Se ×2 at 0.7080 0.9854 0.3072; neighbours 3 O at 1.67–1.73 Å
Se ×2 at 0.2837 0.0082 0.6842; neighbours 3 O at 1.69–1.74 Å
O ×2 at 0.5447 0.7487 0.5508; neighbours 2 V at 1.62–2.43 Å
O ×2 at 0.0229 0.8846 0.3896; neighbours 1 Se at 1.73 Å, 1 V at 1.99 Å, 1 K at 3.00 Å
O ×2 at 0.9861 0.1170 0.6219; neighbours 1 Se at 1.69 Å, 1 V at 2.01 Å, 1 K at 2.95 Å
O ×2 at 0.9332 0.1181 0.2598; neighbours 1 Se at 1.72 Å, 1 V at 1.98 Å, 1 K at 2.82 Å
O ×2 at 0.0643 0.8803 0.7433; neighbours 1 Se at 1.69 Å, 1 V at 2.01 Å, 1 K at 2.77 Å
O ×2 at 0.6246 0.9207 0.1122; neighbours 1 Se at 1.67 Å, 2 K at 2.69–2.73 Å
O ×2 at 0.3798 0.0760 0.8870; neighbours 1 H at 1.03 Å, 1 Se at 1.74 Å, 2 K at 2.76 Å
Volume 163.7 Å³ per formula unit, formation energy -1.575 eV/atom

KVH6SeO9
Space group P2_1 (No. 4), 36 atoms in the conventional cell
Cell: a = 6.384 Å, b = 9.802 Å, c = 6.559 Å, β = 107.17 °
K ×2 at 0.8063 0.1557 0.3168; neighbours 10 O at 2.72–3.14 Å
V ×2 at 0.1183 0.0031 0.8860; neighbours 6 O at 1.62–2.26 Å
H ×2 at 0.2609 0.2132 0.1900; neighbours 1 O at 0.98 Å
H ×2 at 0.6051 0.8390 0.4210; neighbours 1 O at 0.97 Å
H ×2 at 0.4860 0.8609 0.1859; neighbours 1 O at 0.97 Å
H ×2 at 0.1756 0.2714 0.7579; neighbours 1 O at 0.99 Å
H ×2 at 0.3025 0.0827 0.3184; neighbours 1 O at 0.97 Å
H ×2 at 0.0386 0.7684 0.1667; neighbours 1 O at 0.97 Å
Se ×2 at 0.5784 0.0074 0.7680; neighbours 4 O at 1.61–1.66 Å
O ×2 at 0.9533 0.4495 0.3584; neighbours 1 V at 1.62 Å, 2 K at 3.01 Å
O ×2 at 0.8149 0.3626 0.9733; neighbours 1 V at 1.64 Å, 1 K at 3.04 Å
O ×2 at 0.9465 0.7133 0.2295; neighbours 2 H at 0.97 Å, 1 V at 2.19 Å, 1 K at 2.98 Å
O ×2 at 0.8027 0.6232 0.8058; neighbours 2 H at 0.97 Å, 1 V at 2.26 Å, 1 K at 2.86 Å
O ×2 at 0.4260 0.0610 0.9172; neighbours 1 Se at 1.66 Å, 1 V at 2.00 Å, 1 K at 3.14 Å
O ×2 at 0.8275 0.0315 0.9334; neighbours 1 Se at 1.66 Å, 1 V at 1.99 Å, 1 K at 2.83 Å
O ×2 at 0.5363 0.1021 0.5591; neighbours 1 Se at 1.61 Å, 1 K at 2.72 Å
O ×2 at 0.4599 0.3465 0.2886; neighbours 1 Se at 1.62 Å, 1 K at 2.86 Å
O ×2 at 0.6297 0.8692 0.2892; neighbours 2 H at 0.97 Å, 1 K at 3.01 Å
Volume 196.1 Å³ per formula unit, formation energy -1.428 eV/atom

KHSi2O5
Space group Pna2_1 (No. 33), 36 atoms in the conventional cell
Cell: a = 12.527 Å, b = 4.711 Å, c = 8.103 Å
K ×4 at 0.0400 0.9608 0.2499; neighbours 8 O at 2.75–3.52 Å
Si ×4 at 0.1909 0.4756 0.5646; neighbours 4 O at 1.61 Å
Si ×4 at 0.6836 0.0305 0.9407; neighbours 4 O at 1.57–1.64 Å
H ×4 at 0.5161 0.0290 0.5009; neighbours 1 O at 1.04 Å
O ×4 at 0.3151 0.0930 0.2520; neighbours 2 Si at 1.62–1.64 Å, 2 K at 3.50 Å
O ×4 at 0.2857 0.2434 0.5554; neighbours 2 Si at 1.62–1.64 Å, 1 K at 2.88 Å
O ×4 at 0.7840 0.2528 0.9486; neighbours 2 Si at 1.62–1.64 Å, 1 K at 2.91 Å
O ×4 at 0.0801 0.3320 0.5072; neighbours 1 H at 1.04 Å, 1 Si at 1.61 Å, 2 K at 2.77–2.84 Å
O ×4 at 0.5741 0.1663 0.9937; neighbours 1 Si at 1.57 Å, 2 K at 2.75–2.81 Å
Volume 119.6 Å³ per formula unit, formation energy -2.710 eV/atom

KHSiO3
Space group Aem2 (No. 39), 96 atoms in the conventional cell
Cell: a = 11.133 Å, b = 11.459 Å, c = 9.705 Å
K ×4 at 0.2075 0.2500 0.9347; neighbours 8 O at 2.64–3.04 Å
K ×4 at 0.2942 0.2500 0.5737; neighbours 8 O at 2.63–3.06 Å
K ×4 at 0.5000 0.5000 0.9952; neighbours 10 O at 2.67–3.42 Å
K ×4 at 0.0000 0.5000 0.5193; neighbours 10 O at 2.73–3.39 Å
Si ×4 at 0.9348 0.2500 0.7670; neighbours 4 O at 1.57–1.65 Å
Si ×4 at 0.5660 0.2500 0.7406; neighbours 4 O at 1.57–1.65 Å
Si ×8 at 0.7487 0.4478 0.7457; neighbours 4 O at 1.57–1.65 Å
H ×4 at 0.9402 0.2500 0.0879; neighbours 1 O at 1.00 Å
H ×4 at 0.5575 0.2500 0.4217; neighbours 1 O at 1.00 Å
H ×8 at 0.7565 0.5018 0.9743; neighbours 1 O at 1.02 Å
O ×8 at 0.1375 0.8631 0.7026; neighbours 2 Si at 1.65 Å, 2 K at 2.82–3.01 Å
O ×8 at 0.3606 0.8635 0.8026; neighbours 2 Si at 1.65 Å, 2 K at 2.89–3.03 Å
O ×8 at 0.7890 0.5244 0.8794; neighbours 1 H at 1.02 Å, 1 Si at 1.63 Å, 3 K at 2.64–3.42 Å
O ×8 at 0.7135 0.5237 0.6167; neighbours 1 Si at 1.57 Å, 3 K at 2.63–3.34 Å
O ×4 at 0.9341 0.2500 0.1907; neighbours 1 H at 1.00 Å, 1 Si at 1.64 Å, 4 K at 2.78–3.39 Å
O ×4 at 0.5641 0.2500 0.3187; neighbours 1 H at 1.00 Å, 1 Si at 1.64 Å, 4 K at 2.78–3.41 Å
O ×4 at 0.9497 0.2500 0.9280; neighbours 1 Si at 1.57 Å, 4 K at 2.87–3.06 Å
O ×4 at 0.5508 0.2500 0.5798; neighbours 1 Si at 1.57 Å, 4 K at 2.86–3.04 Å
Volume 77.4 Å³ per formula unit, formation energy -2.456 eV/atom

KHSi2O5
Space group C2/m (No. 12), 72 atoms in the conventional cell
Cell: a = 14.498 Å, b = 8.358 Å, c = 9.665 Å, β = 123.64 °
K ×2 at 0.0000 0.0000 0.5000; neighbours 8 O at 2.80–2.94 Å
K ×2 at 0.0000 0.0000 0.0000; neighbours 8 O at 2.80–3.07 Å
K ×4 at 0.6891 0.0000 0.5229; neighbours 10 O at 2.63–3.45 Å
Si ×8 at 0.8059 0.3150 0.8260; neighbours 4 O at 1.57–1.64 Å
Si ×8 at 0.0955 0.6854 0.7897; neighbours 4 O at 1.61–1.63 Å
H ×8 at 0.9183 0.7655 0.6937; neighbours 1 O at 1.04 Å
O ×8 at 0.8432 0.1964 0.7404; neighbours 1 Si at 1.57 Å, 3 K at 2.63–3.44 Å
O ×8 at 0.9704 0.7395 0.6537; neighbours 1 H at 1.04 Å, 1 Si at 1.61 Å, 2 K at 2.80 Å
O ×8 at 0.6752 0.2944 0.7605; neighbours 2 Si at 1.62–1.64 Å, 2 K at 2.94–3.45 Å
O ×8 at 0.8782 0.2871 0.0269; neighbours 2 Si at 1.61–1.63 Å, 1 K at 3.07 Å
O ×4 at 0.1170 0.5000 0.7640; neighbours 2 Si at 1.63 Å, 1 K at 3.04 Å
O ×4 at 0.8187 0.5000 0.7871; neighbours 2 Si at 1.63 Å, 1 K at 2.93 Å
Volume 121.9 Å³ per formula unit, formation energy -2.706 eV/atom

KUHSiO6
Space group P2_1 (No. 4), 20 atoms in the conventional cell
Cell: a = 6.557 Å, b = 7.019 Å, c = 6.576 Å, β = 104.73 °
K ×2 at 0.0628 0.3072 0.7288; neighbours 9 O at 2.79–3.44 Å
U ×2 at 0.5281 0.9636 0.6398; neighbours 7 O at 1.81–2.44 Å
Si ×2 at 0.5760 0.4667 0.8563; neighbours 4 O at 1.60–1.65 Å
H ×2 at 0.8705 0.4257 0.1197; neighbours 1 O at 0.97 Å
O ×2 at 0.8090 0.9657 0.6579; neighbours 1 U at 1.81 Å, 2 K at 2.89–3.08 Å
O ×2 at 0.5315 0.6402 0.6880; neighbours 1 Si at 1.62 Å, 2 U at 2.29–2.43 Å
O ×2 at 0.5305 0.2889 0.6913; neighbours 1 Si at 1.63 Å, 2 U at 2.31–2.44 Å, 2 K at 3.14–3.44 Å
O ×2 at 0.2435 0.9648 0.6054; neighbours 1 U at 1.82 Å, 2 K at 2.80–2.89 Å
O ×2 at 0.5749 0.9617 0.9871; neighbours 1 Si at 1.60 Å, 1 U at 2.23 Å, 1 K at 2.84 Å
O ×2 at 0.8283 0.4765 0.9788; neighbours 1 H at 0.97 Å, 1 Si at 1.65 Å, 2 K at 2.79–2.98 Å
Volume 146.3 Å³ per formula unit, formation energy -2.832 eV/atom

K2H10TeO9
Space group C2/c (No. 15), 176 atoms in the conventional cell
Cell: a = 15.585 Å, b = 6.836 Å, c = 17.803 Å, β = 113.62 °
K ×8 at 0.9867 0.0963 0.5886; neighbours 8 O at 2.66–3.24 Å
K ×8 at 0.9030 0.6276 0.6513; neighbours 9 O at 2.68–3.35 Å
Te ×8 at 0.2385 0.6708 0.5770; neighbours 6 O at 1.84–2.01 Å
H ×8 at 0.0995 0.4740 0.6647; neighbours 1 O at 0.98 Å
H ×8 at 0.1066 0.3508 0.7407; neighbours 1 O at 0.98 Å
H ×8 at 0.2117 0.3046 0.6571; neighbours 1 O at 0.98 Å
H ×8 at 0.1351 0.8123 0.7279; neighbours 1 O at 0.96 Å
H ×8 at 0.2223 0.1909 0.7373; neighbours 1 O at 0.99 Å
H ×8 at 0.1995 0.9928 0.6219; neighbours 1 O at 0.98 Å
H ×8 at 0.9681 0.3482 0.4480; neighbours 1 O at 0.98 Å
H ×8 at 0.0732 0.3738 0.5091; neighbours 1 O at 0.98 Å
H ×8 at 0.8078 0.9438 0.5133; neighbours 1 O at 0.98 Å
H ×8 at 0.1148 0.0017 0.7619; neighbours 1 O at 0.98 Å
O ×8 at 0.1738 0.6736 0.4570; neighbours 2 Te at 1.96–2.01 Å, 2 K at 2.75–2.79 Å
O ×8 at 0.1465 0.5200 0.5899; neighbours 1 Te at 1.85 Å
O ×8 at 0.2414 0.1907 0.6908; neighbours 2 H at 0.98 Å, 1 K at 2.90 Å
O ×8 at 0.3176 0.7029 0.6857; neighbours 1 Te at 1.84 Å, 1 K at 3.35 Å
O ×8 at 0.8068 0.9382 0.5677; neighbours 1 H at 0.98 Å, 1 Te at 1.96 Å, 2 K at 2.68–2.89 Å
O ×8 at 0.1703 0.9156 0.5715; neighbours 1 H at 0.98 Å, 1 Te at 1.96 Å, 2 K at 2.92–3.24 Å
O ×8 at 0.0627 0.4247 0.6940; neighbours 2 H at 0.98 Å, 3 K at 2.68–2.94 Å
O ×8 at 0.0291 0.2839 0.4690; neighbours 2 H at 0.98 Å, 3 K at 2.77–2.81 Å
O ×8 at 0.0831 0.8943 0.7243; neighbours 2 H at 0.96–0.98 Å, 3 K at 2.66–3.16 Å
Volume 217.2 Å³ per formula unit, formation energy -1.303 eV/atom

K3V5H8Te4O24
Space group Pmmn (No. 59), 88 atoms in the conventional cell, origin choice 2
Cell: a = 7.502 Å, b = 16.792 Å, c = 8.882 Å
K ×2 at 0.2500 0.2500 0.4452; neighbours 8 O at 2.73–2.82 Å
K ×2 at 0.7500 0.2500 0.4858; neighbours 12 O at 2.79–3.42 Å
K ×2 at 0.2500 0.2500 0.8940; neighbours 10 O at 2.74–3.25 Å
V ×8 at 0.5550 0.4069 0.7438; neighbours 6 O at 1.62–2.24 Å
V ×2 at 0.7500 0.2500 0.9425; neighbours 4 O at 1.65–1.80 Å
Te ×4 at 0.2500 0.4990 0.9598; neighbours 3 O at 1.87–1.89 Å
Te ×4 at 0.2500 0.4774 0.5115; neighbours 3 O at 1.88 Å
H ×8 at 0.5277 0.1830 0.2060; neighbours 1 O at 0.97 Å
H ×8 at 0.5327 0.1069 0.3038; neighbours 1 O at 0.97 Å
O ×8 at 0.4397 0.3379 0.6624; neighbours 1 V at 1.62 Å, 3 K at 2.82–3.17 Å
O ×8 at 0.4354 0.4236 0.9368; neighbours 1 Te at 1.89 Å, 1 V at 1.96 Å, 1 K at 3.25 Å
O ×8 at 0.4329 0.5011 0.6500; neighbours 1 Te at 1.88 Å, 1 V at 2.01 Å
O ×4 at 0.7500 0.4211 0.5818; neighbours 1 Te at 1.90 Å, 2 V at 2.07 Å, 1 K at 3.00 Å
O ×4 at 0.7500 0.3399 0.8319; neighbours 3 V at 1.80–2.00 Å, 1 K at 3.42 Å
O ×4 at 0.7500 0.4970 0.8299; neighbours 1 Te at 1.87 Å, 2 V at 2.24 Å
O ×4 at 0.5679 0.2500 0.0459; neighbours 1 V at 1.65 Å, 1 K at 2.74 Å
O ×8 at 0.5117 0.1637 0.3081; neighbours 2 H at 0.97 Å, 2 K at 2.73–2.79 Å
Volume 559.4 Å³ per formula unit, formation energy -1.775 eV/atom